Crystal structures of Mg14FeCo (computed, ±2 kcal/mol)

a) Pm, 330.9 Å³ per formula unit, relative energy 0.0 kcal/mol; a = 6.197 Å, b = 9.851 Å, c = 6.224 Å, β = 119.4 °
   Mg: 8 to 12 Mg at 2.91–3.43 Å, 0 to 2 Co at 2.74–3.49 Å, 0 to 2 Fe at 2.75–3.41 Å
   Fe: 1 Co at 2.41 Å, 10 Mg at 2.75–3.41 Å
   Co: 1 Fe at 2.41 Å, 10 Mg at 2.74–3.49 Å
b) P-6m2, 326.8 Å³ per formula unit, relative energy 8.5 kcal/mol; a = 6.191 Å, c = 9.846 Å
   Mg: 10 to 12 Mg at 2.95–3.24 Å, 0 to 2 Fe at 3.02–3.10 Å, 0 to 2 Co at 2.97–3.10 Å
   Fe: 12 Mg at 3.02–3.10 Å
   Co: 12 Mg at 2.97–3.10 Å

* * *

Crystal structures of Mg14CoFeO16 (±7 meV/atom)

1) P4/mmm, 295.9 Å³ per formula unit, energy above the lowest 0 meV/atom; a = 8.399 Å, c = 4.195 Å
   Mg: 6 O at 2.07–2.11 Å
   Fe: 6 O at 2.10–2.13 Å
   Co: 6 O at 2.10–2.12 Å
   O: 4 to 6 Mg at 2.07–2.11 Å, 0 to 2 Fe at 2.10–2.13 Å, 0 to 2 Co at 2.10–2.12 Å
2) Pmmm, 295.9 Å³ per formula unit, energy above the lowest 0 meV/atom; a = 4.198 Å, b = 8.385 Å, c = 8.406 Å
   Mg: 6 O at 2.06–2.11 Å
   Fe: 6 O at 2.10–2.14 Å
   Co: 6 O at 2.10–2.13 Å
   O: 4 to 6 Mg at 2.06–2.11 Å, 0 to 2 Fe at 2.10–2.14 Å, 0 to 2 Co at 2.10–2.13 Å

* * *

Crystal structures of Co5Fe3O16 (±4 kcal/mol)

1) P2/m, 238.3 Å³ per formula unit, energy above the lowest 27.4 kcal/mol
   Fe: 6 O at 1.82–1.92 Å
   Co: 6 O at 1.85–1.92 Å
   O: 0 to 3 Co at 1.85–1.92 Å, 0 to 3 Fe at 1.82–1.92 Å

2) Cm, 225.3 Å³ per formula unit, energy above the lowest 0.0 kcal/mol
   Fe: 6 O at 1.83–1.89 Å
   Co: 6 O at 1.83–1.89 Å
   O: 0 to 2 Fe at 1.83–1.89 Å, 1 to 3 Co at 1.83–1.89 Å

* * *

Relaxed crystal structure (±0.03 eV per atom)

Li10Co7Fe3O20
Space group P2/m (No. 10), 40 atoms in the conventional cell
Cell: a = 5.728 Å, b = 2.840 Å, c = 20.322 Å, β = 97.09 °
Li ×2 at 0.7016 0.0000 0.9017; neighbours 6 O at 2.00–2.12 Å
Li ×1 at 0.5000 0.5000 0.0000; neighbours 6 O at 2.06–2.12 Å
Li ×2 at 0.0929 0.5000 0.1951; neighbours 6 O at 2.04–2.16 Å
Li ×2 at 0.8986 0.0000 0.2985; neighbours 6 O at 2.05–2.15 Å
Li ×2 at 0.6980 0.5000 0.3984; neighbours 6 O at 2.11–2.16 Å
Li ×1 at 0.5000 0.0000 0.5000; neighbours 6 O at 2.05–2.09 Å
Fe ×1 at 0.0000 0.0000 0.5000; neighbours 6 O at 1.99–2.01 Å
Fe ×2 at 0.3979 0.0000 0.2968; neighbours 6 O at 1.99–2.02 Å
Co ×1 at 0.0000 0.5000 0.0000; neighbours 6 O at 1.91–1.92 Å
Co ×2 at 0.7979 0.0000 0.0978; neighbours 6 O at 1.91–1.92 Å
Co ×2 at 0.5993 0.5000 0.1962; neighbours 6 O at 1.91–1.95 Å
Co ×2 at 0.1989 0.5000 0.3985; neighbours 6 O at 1.93–1.94 Å
O ×2 at 0.9783 0.5000 0.9056; neighbours 3 Co at 1.91 Å, 3 Li at 2.04–2.12 Å
O ×2 at 0.2251 0.0000 0.9969; neighbours 3 Co at 1.91 Å, 3 Li at 2.05–2.12 Å
O ×2 at 0.5743 0.5000 0.1018; neighbours 3 Co at 1.91–1.92 Å, 3 Li at 2.06–2.12 Å
O ×2 at 0.3700 0.0000 0.1971; neighbours 2 Co at 1.94 Å, 3 Li at 2.00–2.13 Å, 1 Fe at 2.01 Å
O ×2 at 0.8220 0.0000 0.1921; neighbours 3 Co at 1.91 Å, 3 Li at 2.10–2.15 Å
O ×2 at 0.6394 0.5000 0.2927; neighbours 1 Co at 1.95 Å, 2 Fe at 1.99 Å, 3 Li at 2.05–2.13 Å
O ×2 at 0.1569 0.5000 0.3021; neighbours 1 Co at 1.94 Å, 2 Fe at 1.99 Å, 3 Li at 2.05–2.16 Å
O ×2 at 0.4260 0.0000 0.3968; neighbours 2 Co at 1.93 Å, 1 Fe at 2.02 Å, 3 Li at 2.09–2.11 Å
O ×2 at 0.9713 0.0000 0.4003; neighbours 2 Co at 1.93 Å, 1 Fe at 2.01 Å, 3 Li at 2.06–2.11 Å
O ×2 at 0.2406 0.5000 0.4948; neighbours 1 Co at 1.94 Å, 2 Fe at 1.99 Å, 3 Li at 2.05–2.16 Å
Volume 328.1 Å³ per formula unit, formation energy -72.33 eV per formula unit

* * *

Crystal structures of Li4Co3FeO8 (±2 kcal/mol)

a) R-3m, 130.3 Å³ per formula unit, relative energy 0.0 kcal/mol; a = 5.655 Å, c = 14.113 Å
   Li: 6 O at 2.04–2.11 Å
   Fe: 6 O at 1.99 Å
   Co: 6 O at 1.92 Å
   O: 2 to 3 Co at 1.92 Å, 0 to 1 Fe at 1.99 Å, 3 Li at 2.04–2.11 Å
b) P1, 172.0 Å³ per formula unit, relative energy 49.3 kcal/mol; a = 4.982 Å, b = 5.483 Å, c = 6.298 Å, α = 89.7 °, β = 89.9 °, γ = 89.8 °
   Li: 4 O at 1.94–2.00 Å
   Fe: 4 O at 1.86 Å
   Co: 4 O at 1.84–1.87 Å
   O: 0 to 1 Fe at 1.86 Å, 1 to 2 Co at 1.84–1.87 Å, 2 Li at 1.94–2.00 Å

* * *

Average Li voltages between lowest structures, 0 K (±0.3 V)

| composition without Li | step | Li per unit of it | voltage against Li metal (V) |
| --- | --- | --- | --- |
| Co3FeP6O24 | Li6Co3FeP6O24 to Li7Co3FeP6O24 | 6 to 7 | 4.36 |